Relaxed crystal structures (calculated, ±0.7 kcal/mol per atom)

### K3CO3F
Space group R-3c (No. 167), 48 atoms in the conventional cell
Cell: a = 7.377 Å, c = 15.992 Å
K ×18 at 0.5694 0.5694 0.7500; neighbours 2 F at 2.56 Å, 5 O at 2.77–2.91 Å
C ×6 at 0.6667 0.3333 0.5833; neighbours 3 O at 1.29 Å
O ×18 at 0.8419 0.5086 0.0833; neighbours 1 C at 1.29 Å, 5 K at 2.77–2.91 Å
F ×6 at 0.0000 0.0000 0.0000; neighbours 6 K at 2.56 Å
Volume 125.6 Å³ per formula unit, formation energy -411 kcal/mol

---

### K2Pb3C3O9F2
Space group P6_3/mmc (No. 194), 38 atoms in the conventional cell
Cell: a = 5.256 Å, c = 23.047 Å
K ×4 at 0.3333 0.6667 0.8470; neighbours 6 O at 2.69–2.84 Å, 3 F at 3.04 Å
Pb ×2 at 0.6667 0.3333 0.7500; neighbours 2 F at 2.41 Å, 6 O at 2.64 Å
Pb ×4 at 0.6667 0.3333 0.9525; neighbours 1 F at 2.26 Å, 6 O at 2.67 Å
C ×4 at 0.0000 0.0000 0.9351; neighbours 3 O at 1.29 Å
C ×2 at 0.0000 0.0000 0.7500; neighbours 3 O at 1.29 Å
O ×12 at 0.7173 0.8587 0.9354; neighbours 1 C at 1.29 Å, 2 Pb at 2.67 Å, 1 K at 2.69 Å
O ×6 at 0.7173 0.8587 0.7500; neighbours 1 C at 1.29 Å, 2 Pb at 2.64 Å, 2 K at 2.84 Å
F ×4 at 0.6667 0.3333 0.8545; neighbours 2 Pb at 2.26–2.41 Å, 3 K at 3.04 Å
Volume 275.7 Å³ per formula unit, formation energy -789 kcal/mol